Relaxed crystal structures (computed, from a machine-learned potential, ±0.7 kcal/mol per atom)

### Li4V3P8O29
Space group P1 (No. 1), 88 atoms in the conventional cell
Cell: a = 9.559 Å, b = 9.563 Å, c = 14.389 Å, α = 87.60 °, β = 87.83 °, γ = 60.30 °
Li: neighbours 3 to 4 O at 1.83–2.42 Å
V: neighbours 6 O at 1.73–2.09 Å
P: neighbours 4 O at 1.46–1.63 Å
O: neighbours 1 to 2 P at 1.46–1.63 Å, 0 to 2 Li at 1.83–2.42 Å, 0 to 1 V at 1.73–2.09 Å
Volume 570.6 Å³ per formula unit, formation energy -2454 kcal/mol

---

### Li3V3P8O29
Space group P1 (No. 1), 86 atoms in the conventional cell
Cell: a = 9.471 Å, b = 9.500 Å, c = 14.373 Å, α = 89.81 °, β = 88.20 °, γ = 60.46 °
Li: neighbours 4 O at 1.83–2.49 Å
V: neighbours 6 O at 1.75–2.05 Å
P: neighbours 4 O at 1.45–1.61 Å
O: neighbours 1 to 2 P at 1.45–1.61 Å, 0 to 2 Li at 1.83–2.49 Å, 0 to 1 V at 1.75–2.05 Å
Volume 562.2 Å³ per formula unit, formation energy -2329 kcal/mol

---

### Li6V3P8O29
Space group P1 (No. 1), 92 atoms in the conventional cell
Cell: a = 9.578 Å, b = 9.581 Å, c = 13.749 Å, α = 90.07 °, β = 91.90 °, γ = 119.92 °
Li: neighbours 4 to 5 O at 1.81–2.45 Å
V: neighbours 6 O at 1.79–2.06 Å
P: neighbours 4 O at 1.47–1.62 Å
O: neighbours 1 to 2 P at 1.47–1.62 Å, 0 to 3 Li at 1.81–2.45 Å, 0 to 1 V at 1.79–2.06 Å
Volume 546.3 Å³ per formula unit, formation energy -2688 kcal/mol

---

### Li3V2P3O12
Space group R-3 (No. 148), 120 atoms in the conventional cell
Cell: a = 8.300 Å, c = 22.375 Å
Li ×18 at 0.3048 0.3543 0.6186; neighbours 4 O at 1.92–2.16 Å
V ×6 at 0.0000 0.0000 0.6506; neighbours 6 O at 1.99–2.02 Å
V ×6 at 0.6667 0.3333 0.4779; neighbours 6 O at 1.95–2.05 Å
P ×18 at 0.6674 0.6236 0.5832; neighbours 4 O at 1.50–1.57 Å
O ×18 at 0.5746 0.4773 0.6347; neighbours 1 P at 1.57 Å, 2 Li at 1.97–2.16 Å, 1 V at 2.02 Å
O ×18 at 0.8659 0.7679 0.6023; neighbours 1 P at 1.54 Å, 1 Li at 1.93 Å, 1 V at 1.99 Å
O ×18 at 0.6690 0.5305 0.5262; neighbours 1 P at 1.50 Å, 1 V at 1.95 Å
O ×18 at 0.2848 0.8316 0.5789; neighbours 1 P at 1.53 Å, 1 Li at 1.92 Å, 1 V at 2.05 Å
Volume 222.5 Å³ per formula unit, formation energy -1217 kcal/mol

---

### Li6V3P8O29
Space group P1 (No. 1), 92 atoms in the conventional cell
Cell: a = 9.563 Å, b = 9.574 Å, c = 13.798 Å, α = 88.63 °, β = 89.35 °, γ = 60.35 °
Li: neighbours 3 to 5 O at 1.80–2.46 Å
V: neighbours 6 O at 1.77–2.05 Å
P: neighbours 4 O at 1.47–1.61 Å
O: neighbours 1 to 2 P at 1.47–1.61 Å, 0 to 2 Li at 1.80–2.46 Å, 0 to 1 V at 1.77–2.05 Å
Volume 548.7 Å³ per formula unit, formation energy -2687 kcal/mol

---

### Li6V3P8O29
Space group P1 (No. 1), 92 atoms in the conventional cell
Cell: a = 9.582 Å, b = 9.591 Å, c = 13.756 Å, α = 88.79 °, β = 88.20 °, γ = 60.27 °
Li: neighbours 4 O at 1.80–2.48 Å
V: neighbours 6 O at 1.76–2.04 Å
P: neighbours 4 O at 1.46–1.61 Å
O: neighbours 1 to 2 P at 1.46–1.61 Å, 0 to 2 Li at 1.80–2.48 Å, 0 to 1 V at 1.76–2.04 Å
Volume 548.6 Å³ per formula unit, formation energy -2688 kcal/mol


Li6V3P8O29
Space group C2 (No. 5), 184 atoms in the conventional cell
Cell: a = 16.616 Å, b = 9.596 Å, c = 13.775 Å, β = 90.32 °
Li ×4 at 0.1120 0.1948 0.6924; neighbours 4 O at 1.90–2.17 Å
Li ×4 at 0.0551 0.6994 0.6986; neighbours 5 O at 1.95–2.32 Å
Li ×4 at 0.1131 0.7931 0.1916; neighbours 4 O at 1.89–2.27 Å
Li ×4 at 0.3403 0.4203 0.1930; neighbours 4 O at 1.90–2.28 Å
Li ×4 at 0.3380 0.5694 0.6878; neighbours 4 O at 1.93–2.09 Å
Li ×4 at 0.0453 0.2652 0.1916; neighbours 4 O at 1.89–2.24 Å
V ×4 at 0.2180 0.7761 0.0012; neighbours 6 O at 1.85–2.00 Å
V ×4 at 0.2838 0.7129 0.4930; neighbours 6 O at 1.79–2.01 Å
V ×2 at 0.0000 0.4289 0.0000; neighbours 6 O at 1.85–2.01 Å
V ×2 at 0.0000 0.5612 0.5000; neighbours 6 O at 1.82–2.02 Å
P ×4 at 0.0432 0.2669 0.4079; neighbours 4 O at 1.49–1.59 Å
P ×4 at 0.1139 0.1934 0.9079; neighbours 4 O at 1.49–1.59 Å
P ×4 at 0.0441 0.7199 0.9083; neighbours 4 O at 1.49–1.59 Å
P ×4 at 0.1675 0.4932 0.1189; neighbours 4 O at 1.47–1.57 Å
P ×4 at 0.1654 0.5020 0.6205; neighbours 4 O at 1.48–1.58 Å
P ×4 at 0.1134 0.7927 0.4060; neighbours 4 O at 1.48–1.58 Å
P ×4 at 0.6602 0.4203 0.5910; neighbours 4 O at 1.49–1.60 Å
P ×4 at 0.6599 0.5653 0.0934; neighbours 4 O at 1.49–1.60 Å
O ×4 at 0.9989 0.2211 0.6821; neighbours 1 P at 1.49 Å, 2 Li at 1.90–1.94 Å
O ×4 at 0.0390 0.2838 0.9065; neighbours 1 P at 1.52 Å, 1 Li at 1.95 Å, 1 V at 2.01 Å
O ×4 at 0.6226 0.6217 0.1831; neighbours 1 P at 1.49 Å, 2 Li at 1.89–1.96 Å
O ×4 at 0.1283 0.2060 0.4140; neighbours 1 P at 1.53 Å, 1 V at 1.94 Å, 1 Li at 2.00 Å
O ×4 at 0.0439 0.4239 0.4183; neighbours 1 P at 1.51 Å, 1 V at 1.88 Å
O ×4 at 0.0927 0.4116 0.0786; neighbours 1 P at 1.57 Å, 1 V at 1.89 Å, 1 Li at 2.24 Å
O ×4 at 0.0512 0.5631 0.9261; neighbours 1 P at 1.53 Å, 1 V at 1.85 Å
O ×4 at 0.0027 0.7498 0.1818; neighbours 1 P at 1.49 Å, 2 Li at 1.89–1.97 Å
O ×4 at 0.0392 0.7022 0.4017; neighbours 1 P at 1.51 Å, 1 V at 2.02 Å, 1 Li at 2.08 Å
O ×4 at 0.1621 0.3443 0.5912; neighbours 1 P at 1.57 Å, 1 V at 1.94 Å, 1 Li at 2.17 Å
O ×4 at 0.1896 0.2818 0.9224; neighbours 1 P at 1.53 Å, 1 V at 1.86 Å
O ×4 at 0.0958 0.5786 0.5629; neighbours 1 P at 1.58 Å, 1 V at 1.82 Å, 1 Li at 2.30 Å
O ×4 at 0.1713 0.4904 0.2256; neighbours 1 P at 1.47 Å
O ×4 at 0.1485 0.5238 0.7247; neighbours 1 P at 1.48 Å, 1 Li at 2.32 Å
O ×4 at 0.1624 0.6452 0.0783; neighbours 1 P at 1.56 Å, 1 V at 1.89 Å, 1 Li at 2.27 Å
O ×4 at 0.2578 0.3615 0.4324; neighbours 1 P at 1.51 Å, 1 V at 1.89 Å
O ×4 at 0.2443 0.4238 0.0740; neighbours 1 P at 1.57 Å, 1 V at 1.87 Å, 1 Li at 2.28 Å
O ×4 at 0.1261 0.7891 0.9076; neighbours 1 P at 1.52 Å, 1 Li at 1.96 Å, 1 V at 2.00 Å
O ×4 at 0.1033 0.8874 0.4994; neighbours 2 P at 1.58–1.60 Å
O ×4 at 0.1226 0.8629 0.6801; neighbours 1 P at 1.49 Å, 2 Li at 1.93–1.95 Å
O ×4 at 0.6256 0.3790 0.3179; neighbours 1 P at 1.48 Å, 2 Li at 1.93 Å
O ×4 at 0.1911 0.7052 0.4263; neighbours 1 P at 1.56 Å, 1 V at 1.79 Å
O ×4 at 0.2453 0.5653 0.5851; neighbours 1 P at 1.54 Å, 1 V at 2.01 Å, 1 Li at 2.09 Å
O ×4 at 0.6664 0.4076 0.0952; neighbours 1 P at 1.52 Å, 1 Li at 1.94 Å, 1 V at 2.00 Å
O ×4 at 0.2583 0.6325 0.9258; neighbours 1 P at 1.53 Å, 1 V at 1.85 Å
O ×4 at 0.6039 0.5980 0.0018; neighbours 2 P at 1.59 Å
O ×4 at 0.6205 0.6052 0.8193; neighbours 1 P at 1.49 Å, 2 Li at 1.90–1.95 Å
O ×4 at 0.6635 0.5798 0.5931; neighbours 1 P at 1.53 Å, 1 V at 1.95 Å, 1 Li at 1.96 Å
O ×2 at 0.0000 0.2013 0.5000; neighbours 2 P at 1.59 Å
O ×2 at 0.0000 0.7857 0.0000; neighbours 2 P at 1.59 Å
Volume 549.1 Å³ per formula unit, formation energy −2688 kcal/mol

Li5V3P8O29
Space group P1 (No. 1), 90 atoms in the conventional cell
Cell: a = 9.500 Å, b = 9.592 Å, c = 13.982 Å, α = 89.51 °, β = 89.01 °, γ = 60.50 °
Li: neighbours 4 to 5 O at 1.84–2.38 Å
V: neighbours 6 O at 1.75–2.08 Å
P: neighbours 4 O at 1.46–1.62 Å
O: neighbours 1 to 2 P at 1.46–1.62 Å, 0 to 2 Li at 1.84–2.38 Å, 0 to 1 V at 1.75–2.08 Å
Volume 554.4 Å³ per formula unit, formation energy −2571 kcal/mol

Li4V3P8O29
Space group P1 (No. 1), 88 atoms in the conventional cell
Cell: a = 9.536 Å, b = 9.544 Å, c = 14.086 Å, α = 87.08 °, β = 88.95 °, γ = 60.21 °
Li: neighbours 4 to 5 O at 1.82–2.48 Å
V: neighbours 6 O at 1.75–2.06 Å
P: neighbours 4 O at 1.45–1.62 Å
O: neighbours 1 to 2 P at 1.45–1.62 Å, 0 to 2 Li at 1.82–2.48 Å, 0 to 1 V at 1.75–2.06 Å
Volume 555.6 Å³ per formula unit, formation energy −2453 kcal/mol

LiV3P5O19
Space group P1 (No. 1), 28 atoms in the conventional cell
Cell: a = 6.301 Å, b = 8.305 Å, c = 8.336 Å, α = 113.72 °, β = 99.23 °, γ = 97.88 °
Li ×1 at 0.3053 0.9956 0.9998; neighbours 3 O at 1.96–2.02 Å
V ×1 at 0.1579 0.2370 0.2492; neighbours 6 O at 1.80–2.02 Å
V ×1 at 0.8281 0.4969 0.7532; neighbours 6 O at 1.81–1.99 Å
V ×1 at 0.8237 0.7558 0.5077; neighbours 6 O at 1.64–2.09 Å
P ×1 at 0.6991 0.3212 0.3192; neighbours 4 O at 1.50–1.56 Å
P ×1 at 0.2813 0.3937 0.6903; neighbours 4 O at 1.49–1.58 Å
P ×1 at 0.2774 0.6831 0.3897; neighbours 4 O at 1.48–1.59 Å
P ×1 at 0.0116 0.1863 0.8196; neighbours 4 O at 1.48–1.60 Å
P ×1 at 0.0031 0.8076 0.1733; neighbours 4 O at 1.48–1.59 Å
O ×1 at 0.8559 0.2093 0.2253; neighbours 1 P at 1.54 Å, 1 V at 1.85 Å
O ×1 at 0.4655 0.2106 0.2190; neighbours 1 P at 1.52 Å, 1 Li at 1.96 Å, 1 V at 2.02 Å
O ×1 at 0.8953 0.0153 0.6604; neighbours 1 P at 1.48 Å, 1 V at 1.95 Å
O ×1 at 0.8856 0.6829 0.9784; neighbours 1 P at 1.52 Å, 1 V at 1.83 Å
O ×1 at 0.7417 0.3392 0.5161; neighbours 1 P at 1.56 Å, 1 V at 1.81 Å
O ×1 at 0.7417 0.5038 0.3193; neighbours 1 P at 1.50 Å, 1 V at 1.98 Å
O ×1 at 0.2350 0.4736 0.3080; neighbours 1 P at 1.56 Å, 1 V at 1.80 Å
O ×1 at 0.2229 0.2705 0.4889; neighbours 1 P at 1.52 Å, 1 V at 1.87 Å
O ×1 at 0.8728 0.3279 0.8524; neighbours 1 P at 1.52 Å, 1 V at 1.92 Å
O ×1 at 0.8585 0.8318 0.3010; neighbours 1 P at 1.48 Å, 1 V at 2.09 Å
O ×1 at 0.1918 0.7113 0.2154; neighbours 2 P at 1.59 Å
O ×1 at 0.2366 0.2634 0.7828; neighbours 2 P at 1.58–1.60 Å
O ×1 at 0.5192 0.4858 0.7613; neighbours 1 P at 1.49 Å, 1 V at 1.95 Å
O ×1 at 0.5155 0.7705 0.4585; neighbours 1 P at 1.48 Å, 1 V at 1.95 Å
O ×1 at 0.8160 0.6874 0.6668; neighbours 2 V at 1.64–1.99 Å
O ×1 at 0.1284 0.9775 0.1723; neighbours 1 P at 1.52 Å, 1 V at 1.96 Å, 1 Li at 1.99 Å
O ×1 at 0.0992 0.1575 0.9845; neighbours 1 P at 1.52 Å, 1 V at 1.99 Å, 1 Li at 2.02 Å
O ×1 at 0.1353 0.5286 0.7434; neighbours 1 P at 1.52 Å, 1 V at 1.94 Å
O ×1 at 0.1442 0.7569 0.5250; neighbours 1 P at 1.50 Å, 1 V at 2.00 Å
Volume 384.2 Å³ per formula unit, formation energy −1590 kcal/mol